Relaxed crystal structures (calculated, ±0.05 eV per atom)

### BaHg2Sn
Space group Fm-3m (No. 225), 16 atoms in the conventional cell
Cell: a = 7.655 Å
Ba ×4; neighbours 8 Hg at 3.31 Å, 6 Sn at 3.83 Å
Sn ×4; neighbours 8 Hg at 3.31 Å, 6 Ba at 3.83 Å
Hg ×8; neighbours 4 Sn at 3.31 Å, 4 Ba at 3.31 Å
Volume 112.1 Å³ per formula unit, formation energy -2.09 eV per formula unit
Same arrangement of atoms: Mg2PmSc, DyLuCd2, NdDyTl2, CaMgHg2

---

### LiVF5
Space group P2_1 (No. 4), 28 atoms in the conventional cell
Cell: a = 5.639 Å, b = 9.983 Å, c = 6.600 Å, β = 91.68 °
Li ×2; neighbours 4 F at 1.83–1.89 Å
Li ×2; neighbours 4 F at 1.83–1.89 Å
V ×2; neighbours 6 F at 1.77–1.98 Å
V ×2; neighbours 6 F at 1.71–1.96 Å
F ×2; neighbours 1 V at 1.77 Å, 1 Li at 1.87 Å
F ×2; neighbours 1 V at 1.78 Å, 1 Li at 1.89 Å
F ×2; neighbours 2 V at 1.93–1.98 Å
F ×2; neighbours 1 V at 1.79 Å, 1 Li at 1.83 Å
F ×2; neighbours 1 V at 1.80 Å, 1 Li at 1.84 Å
F ×2; neighbours 1 V at 1.82 Å, 1 Li at 1.83 Å
F ×2; neighbours 2 Li at 1.87–1.89 Å, 1 V at 1.88 Å
F ×2; neighbours 2 V at 1.96 Å
F ×2; neighbours 1 V at 1.80 Å, 1 Li at 1.89 Å
F ×2; neighbours 1 V at 1.71 Å
Volume 92.8 Å³ per formula unit, formation energy -20.94 eV per formula unit

---

### TlBa2YSn2O7
Space group P4/mmm (No. 123), 13 atoms in the conventional cell
Cell: a = 4.162 Å, c = 12.470 Å
Ba ×2; neighbours 9 O at 2.42–3.19 Å
Y ×1; neighbours 8 O at 2.51 Å
Tl ×1; neighbours 6 O at 2.71–2.94 Å
Sn ×2; neighbours 5 O at 1.99–2.08 Å
O ×2; neighbours 1 Sn at 1.99 Å, 1 Tl at 2.71 Å, 4 Ba at 2.96 Å
O ×4; neighbours 2 Sn at 2.08 Å, 2 Y at 2.51 Å, 2 Ba at 3.19 Å
O ×1; neighbours 2 Ba at 2.42 Å, 4 Tl at 2.94 Å
Volume 216.1 Å³ per formula unit, formation energy -29.43 eV per formula unit

---

### Cr3Te5
Space group R-3m (No. 166), 24 atoms in the conventional cell
Cell: a = 3.981 Å, c = 45.493 Å
Cr ×3; neighbours 6 Te at 2.82 Å, 2 Cr at 3.24 Å
Cr ×6; neighbours 6 Te at 2.70–2.81 Å, 1 Cr at 3.24 Å
Te ×6; neighbours 3 Cr at 2.70 Å, 1 Te at 2.92 Å
Te ×6; neighbours 6 Cr at 2.81 Å
Te ×3; neighbours 2 Te at 2.92 Å
Volume 208.2 Å³ per formula unit, formation energy -1.27 eV per formula unit

---

### Ti2O3
Space group P2_1/m (No. 11), 30 atoms in the conventional cell
Cell: a = 7.582 Å, b = 3.018 Å, c = 13.131 Å, β = 98.47 °
Ti ×2; neighbours 7 O at 2.03–2.13 Å, 1 Ti at 2.78 Å
Ti ×2; neighbours 7 O at 2.04–2.21 Å, 1 Ti at 2.78 Å
Ti ×2; neighbours 6 O at 1.93–2.04 Å, 1 Ti at 2.74 Å
Ti ×2; neighbours 6 O at 1.98–2.07 Å, 1 Ti at 2.74 Å
Ti ×2; neighbours 6 O at 2.00–2.15 Å, 1 Ti at 2.82 Å
Ti ×2; neighbours 7 O at 2.03–2.24 Å, 1 Ti at 2.82 Å
O ×2; neighbours 5 Ti at 2.09–2.13 Å
O ×2; neighbours 4 Ti at 1.98–2.09 Å
O ×2; neighbours 4 Ti at 1.93–2.07 Å
O ×2; neighbours 4 Ti at 2.02–2.13 Å
O ×2; neighbours 4 Ti at 2.00–2.21 Å
O ×2; neighbours 5 Ti at 2.04–2.24 Å
O ×2; neighbours 4 Ti at 2.00–2.06 Å
O ×2; neighbours 5 Ti at 2.02–2.18 Å
O ×2; neighbours 4 Ti at 2.01–2.07 Å
Volume 49.5 Å³ per formula unit, formation energy -15.44 eV per formula unit

---

### TbCBi2
Space group P1 (No. 1), 32 atoms in the conventional cell
Cell: a = 8.170 Å, b = 8.768 Å, c = 11.366 Å, α = 78.38 °, β = 84.30 °, γ = 88.32 °
Tb ×1; neighbours 1 C at 2.28 Å, 8 Bi at 3.13–4.11 Å, 3 Tb at 3.79–4.77 Å
Tb ×1; neighbours 2 C at 2.40–2.52 Å, 9 Bi at 3.20–3.66 Å, 4 Tb at 3.70–4.84 Å
Tb ×1; neighbours 4 C at 2.36–2.49 Å, 8 Bi at 3.33–3.84 Å, 4 Tb at 3.70–4.84 Å
Tb ×1; neighbours 1 C at 2.31 Å, 9 Bi at 3.21–3.61 Å, 4 Tb at 3.92–4.71 Å
Tb ×1; neighbours 2 C at 2.35–2.37 Å, 10 Bi at 3.13–4.10 Å, 3 Tb at 3.79–4.64 Å
Tb ×1; neighbours 1 C at 2.47 Å, 8 Bi at 3.04–3.68 Å, 5 Tb at 4.01–4.77 Å
Tb ×1; neighbours 1 C at 2.28 Å, 9 Bi at 3.20–3.93 Å, 4 Tb at 4.13–4.64 Å
Tb ×1; neighbours 2 C at 2.48 Å, 8 Bi at 3.12–3.87 Å, 3 Tb at 3.92–4.62 Å
Bi ×1; neighbours 1 C at 2.35 Å, 4 Bi at 3.01–3.66 Å, 4 Tb at 3.45–3.55 Å
Bi ×1; neighbours 4 Tb at 3.13–3.27 Å, 3 Bi at 3.17–3.60 Å
Bi ×1; neighbours 1 C at 2.31 Å, 3 Bi at 3.27–3.66 Å, 5 Tb at 3.48–3.87 Å
Bi ×1; neighbours 3 Bi at 3.06–3.60 Å, 5 Tb at 3.18–3.91 Å
Bi ×1; neighbours 1 C at 2.41 Å, 5 Tb at 3.17–3.80 Å, 1 Bi at 3.69 Å
Bi ×1; neighbours 4 Bi at 3.06–3.68 Å, 4 Tb at 3.26–3.39 Å
Bi ×1; neighbours 1 C at 2.35 Å, 5 Tb at 3.04–3.39 Å, 1 Bi at 3.63 Å
Bi ×1; neighbours 1 C at 2.43 Å, 5 Bi at 3.16–3.66 Å, 4 Tb at 3.21–3.61 Å
Bi ×1; neighbours 3 C at 2.31–2.46 Å, 4 Bi at 3.30–3.68 Å, 3 Tb at 3.46–3.61 Å
Bi ×1; neighbours 2 C at 2.28–2.32 Å, 6 Bi at 3.17–3.69 Å, 4 Tb at 3.38–4.11 Å
Bi ×1; neighbours 2 C at 2.24 Å, 3 Tb at 3.19–3.93 Å, 6 Bi at 3.28–3.63 Å
Bi ×1; neighbours 2 C at 2.28–2.49 Å, 5 Tb at 3.23–4.10 Å, 3 Bi at 3.43–3.66 Å
Bi ×1; neighbours 1 C at 2.44 Å, 4 Tb at 3.12–3.61 Å, 3 Bi at 3.16–3.53 Å
Bi ×1; neighbours 2 C at 2.30–2.32 Å, 5 Bi at 3.27–3.59 Å, 5 Tb at 3.31–4.06 Å
Bi ×1; neighbours 2 C at 2.34–2.57 Å, 5 Tb at 3.26–3.68 Å, 2 Bi at 3.32–3.44 Å
Bi ×1; neighbours 2 C at 2.28–2.37 Å, 5 Bi at 3.01–3.61 Å, 4 Tb at 3.13–3.84 Å
C ×1; neighbours 3 Bi at 2.28–2.30 Å, 1 Tb at 2.37 Å
C ×1; neighbours 3 Bi at 2.32–2.49 Å, 2 Tb at 2.40–2.49 Å
C ×1; neighbours 3 Bi at 2.37–2.57 Å, 2 Tb at 2.48–2.49 Å
C ×1; neighbours 2 Tb at 2.31–2.48 Å, 2 Bi at 2.35 Å
C ×1; neighbours 2 Bi at 2.34 Å, 3 Tb at 2.47–2.52 Å
C ×1; neighbours 3 Bi at 2.24–2.32 Å, 1 Tb at 2.28 Å
C ×1; neighbours 2 Bi at 2.28–2.41 Å, 2 Tb at 2.28–2.35 Å
C ×1; neighbours 3 Bi at 2.25–2.44 Å, 1 Tb at 2.36 Å
Volume 99.2 Å³ per formula unit, formation energy 0.90 eV per formula unit